Relaxed crystal structure (calculated, from a machine-learned potential, ±1.2 kcal/mol per atom)

### Mg14CrAl
Space group Amm2 (No. 38), 32 atoms in the conventional cell
Cell: a = 10.157 Å, b = 6.243 Å, c = 10.863 Å
Mg ×2 at 0.0000 0.5000 0.6664; neighbours 12 Mg at 3.12–3.20 Å
Mg ×2 at 0.0000 0.0000 0.6663; neighbours 12 Mg at 3.12–3.19 Å
Mg ×4 at 0.5000 0.7490 0.4140; neighbours 8 Mg at 3.06–3.13 Å, 2 Cr at 3.10–3.17 Å, 2 Al at 3.10–3.17 Å
Mg ×4 at 0.0000 0.7498 0.4179; neighbours 12 Mg at 3.12–3.21 Å
Mg ×8 at 0.2608 0.7514 0.5852; neighbours 1 Cr at 3.02 Å, 1 Al at 3.03 Å, 10 Mg at 3.06–3.21 Å
Mg ×4 at 0.2525 0.0000 0.3324; neighbours 1 Al at 3.08 Å, 11 Mg at 3.09–3.16 Å
Mg ×4 at 0.2535 0.5000 0.3312; neighbours 1 Cr at 3.07 Å, 11 Mg at 3.08–3.18 Å
Al ×2 at 0.5000 0.5000 0.6680; neighbours 10 Mg at 3.03–3.17 Å, 2 Cr at 3.12 Å
Cr ×2 at 0.5000 0.0000 0.6676; neighbours 10 Mg at 3.02–3.17 Å, 2 Al at 3.12 Å
Volume 344.4 Å³ per formula unit, formation energy 23 kcal/mol